# Crystal structures (calculated, ±0.05 eV/atom)

### Nd6Mo10O39
Space group C2/c (No. 15), 220 atoms in the conventional cell
Cell: a = 12.335 Å, b = 19.809 Å, c = 13.822 Å, β = 100.90 °
Nd ×8 at 0.1267 0.6552 0.6472
Nd ×8 at 0.4100 0.5603 0.4162
Nd ×8 at 0.0871 0.6486 0.0855
Mo ×8 at 0.1938 0.3069 0.8814
Mo ×8 at 0.6831 0.4994 0.3610
Mo ×8 at 0.9059 0.4799 0.1388
Mo ×8 at 0.8971 0.7838 0.6380
Mo ×8 at 0.0864 0.8453 0.1616
O ×8 at 0.8580 0.3430 0.7335
O ×8 at 0.7780 0.4355 0.8882
O ×8 at 0.7918 0.7807 0.1291
O ×8 at 0.5766 0.5020 0.4343
O ×8 at 0.3751 0.5030 0.2654
O ×8 at 0.2722 0.6455 0.8006
O ×8 at 0.0542 0.7607 0.1403
O ×8 at 0.8921 0.6707 0.0314
O ×8 at 0.2288 0.4949 0.9151
O ×4 at 0.0000 0.8776 0.2500
O ×8 at 0.9577 0.5848 0.5665
O ×8 at 0.9649 0.1377 0.1465
O ×8 at 0.9548 0.1108 0.9473
O ×8 at 0.2531 0.5780 0.6078
O ×8 at 0.7393 0.2981 0.9198
O ×8 at 0.1037 0.4461 0.2431
O ×8 at 0.6734 0.6614 0.0740
O ×8 at 0.9558 0.7213 0.5693
O ×8 at 0.8914 0.2484 0.2576
O ×8 at 0.9851 0.4470 0.6402
Volume 829.1 Å³ per formula unit, formation energy -2.563 eV/atom

### K2ZnH8N4
Space group P-1 (No. 2), 30 atoms in the conventional cell
Cell: a = 6.616 Å, b = 7.432 Å, c = 7.787 Å, α = 73.33 °, β = 85.27 °, γ = 64.21 °
K ×2 at 0.7501 0.5032 0.8661
K ×2 at 0.7074 0.5582 0.3249
Zn ×2 at 0.7847 0.0998 0.2282
H ×2 at 0.8984 0.8167 0.9221
H ×2 at 0.8811 0.8503 0.7117
H ×2 at 0.4903 0.1268 0.0257
H ×2 at 0.7050 0.1186 0.9142
H ×2 at 0.6779 0.1537 0.5282
H ×2 at 0.4663 0.1563 0.4442
H ×2 at 0.8823 0.2307 0.6549
H ×2 at 0.9118 0.7589 0.4606
N ×2 at 0.0076 0.2332 0.1800
N ×2 at 0.5957 0.1977 0.9960
N ×2 at 0.5733 0.2258 0.4155
N ×2 at 0.9598 0.7816 0.3310
Volume 164.9 Å³ per formula unit, formation energy -0.380 eV/atom

MnTc2As
Space group Fm-3m (No. 225), 16 atoms in the conventional cell
Cell: a = 5.991 Å
Mn ×4 at 0.0000 0.5000 0.0000
Tc ×8 at 0.7500 0.2500 0.2500
As ×4 at 0.5000 0.5000 0.0000
Volume 53.8 Å³ per formula unit, formation energy -0.193 eV/atom
Same arrangement of atoms: TiTa2W, Y2RuRh, LiAg2Pb, YAg2In

SrCa2N2
Space group C2/c (No. 15), 20 atoms in the conventional cell
Cell: a = 3.901 Å, b = 6.759 Å, c = 14.248 Å, β = 90.17 °
Sr ×4 at 0.0000 0.9995 0.2500
Ca ×8 at 0.4996 0.8328 0.9258
N ×8 at 0.4975 0.8333 0.3774
Volume 93.9 Å³ per formula unit, formation energy -0.677 eV/atom